Reactions of solids, 0 K (calculated)

3 Rb2O + 2 LaI3 = 6 RbI + La2O3   -352 ± 7 kcal/mol
ZnI2 + CdTe = ZnTe + CdI2   -1 ± 3 kcal/mol
4 GaN + 3 HfI4 = 4 GaI3 + Hf3N4   -18 ± 18 kcal/mol
4 CsBr + HfF4 = 4 CsF + HfBr4   146 ± 2 kcal/mol
3 BeO + 2 GaF3 = 3 BeF2 + Ga2O3   -24 ± 5 kcal/mol
Rb2Te + MgI2 = 2 RbI + MgTe   -40 ± 4 kcal/mol